# Relaxed crystal structures (calculated, ±0.03 eV per atom)

### Sm2W3O12
Space group P2_1/c (No. 14), 68 atoms in the conventional cell
Cell: a = 10.199 Å, b = 10.307 Å, c = 17.480 Å, β = 125.62 °
Sm ×4 at 0.1325 0.4679 0.8812; neighbours 6 O at 2.29–2.33 Å
Sm ×4 at 0.6300 0.5320 0.3812; neighbours 6 O at 2.29–2.32 Å
W ×4 at 0.5254 0.2500 0.5003; neighbours 4 O at 1.77 Å
W ×4 at 0.9651 0.1171 0.8577; neighbours 4 O at 1.77 Å
W ×4 at 0.2498 0.3826 0.1426; neighbours 4 O at 1.77 Å
O ×4 at 0.9252 0.5897 0.8608; neighbours 1 W at 1.77 Å, 1 Sm at 2.30 Å
O ×4 at 0.6577 0.8320 0.5824; neighbours 1 W at 1.77 Å, 1 Sm at 2.32 Å
O ×4 at 0.4929 0.6697 0.4166; neighbours 1 W at 1.77 Å, 1 Sm at 2.32 Å
O ×4 at 0.2019 0.9093 0.1375; neighbours 1 W at 1.77 Å, 1 Sm at 2.30 Å
O ×4 at 0.5641 0.3650 0.4403; neighbours 1 W at 1.77 Å, 1 Sm at 2.30 Å
O ×4 at 0.9741 0.2837 0.8357; neighbours 1 W at 1.77 Å, 1 Sm at 2.31 Å
O ×4 at 0.3012 0.2157 0.1641; neighbours 1 W at 1.77 Å, 1 Sm at 2.31 Å
O ×4 at 0.6858 0.1365 0.5599; neighbours 1 W at 1.77 Å, 1 Sm at 2.30 Å
O ×4 at 0.4120 0.4777 0.2331; neighbours 1 W at 1.78 Å, 1 Sm at 2.29 Å
O ×4 at 0.9439 0.0212 0.7667; neighbours 1 W at 1.78 Å, 1 Sm at 2.29 Å
O ×4 at 0.1455 0.0735 0.9667; neighbours 1 W at 1.77 Å, 1 Sm at 2.32 Å
O ×4 at 0.2105 0.4262 0.0331; neighbours 1 W at 1.77 Å, 1 Sm at 2.33 Å
Volume 373.4 Å³ per formula unit, formation energy -46.17 eV per formula unit

---

### SmY15O24
Space group C2 (No. 5), 80 atoms in the conventional cell
Cell: a = 14.962 Å, b = 10.594 Å, c = 10.589 Å, β = 134.93 °
Sm ×2 at 0.5000 0.5308 0.0000; neighbours 6 O at 2.28–2.37 Å
Y ×2 at 0.0000 0.9675 0.5000; neighbours 6 O at 2.24–2.33 Å
Y ×4 at 0.2494 0.7508 0.7492; neighbours 6 O at 2.27–2.29 Å
Y ×4 at 0.4675 0.2491 0.7166; neighbours 6 O at 2.24–2.33 Å
Y ×4 at 0.7511 0.4994 0.4693; neighbours 6 O at 2.23–2.33 Å
Y ×4 at 0.7504 0.5002 0.9672; neighbours 6 O at 2.24–2.33 Å
Y ×4 at 0.2512 0.7488 0.2520; neighbours 6 O at 2.27–2.28 Å
Y ×2 at 0.0000 0.5329 0.0000; neighbours 6 O at 2.24–2.32 Å
Y ×2 at 0.0000 0.4672 0.5000; neighbours 6 O at 2.24–2.32 Å
Y ×4 at 0.9667 0.2508 0.2170; neighbours 6 O at 2.24–2.32 Å
O ×4 at 0.3487 0.1084 0.7185; neighbours 4 Y at 2.23–2.33 Å
O ×4 at 0.1515 0.8906 0.5217; neighbours 4 Y at 2.24–2.33 Å
O ×4 at 0.3784 0.6524 0.7353; neighbours 3 Y at 2.25–2.29 Å, 1 Sm at 2.37 Å
O ×4 at 0.8804 0.8488 0.2398; neighbours 4 Y at 2.24–2.33 Å
O ×4 at 0.8801 0.6523 0.0201; neighbours 4 Y at 2.25–2.32 Å
O ×4 at 0.3813 0.8484 0.5216; neighbours 4 Y at 2.24–2.32 Å
O ×4 at 0.6092 0.6197 0.7074; neighbours 4 Y at 2.24–2.33 Å
O ×4 at 0.1121 0.8776 0.2128; neighbours 3 Y at 2.26–2.32 Å, 1 Sm at 2.28 Å
O ×4 at 0.8907 0.6198 0.4886; neighbours 4 Y at 2.24–2.33 Å
O ×4 at 0.3905 0.8805 0.9885; neighbours 4 Y at 2.24–2.32 Å
O ×4 at 0.8475 0.3907 0.2176; neighbours 4 Y at 2.25–2.32 Å
O ×4 at 0.6544 0.6123 0.0227; neighbours 3 Y at 2.24–2.32 Å, 1 Sm at 2.31 Å
Volume 594.2 Å³ per formula unit, formation energy -158.95 eV per formula unit

---

### Sm2Zr2O7
Space group P2_1 (No. 4), 44 atoms in the conventional cell
Cell: a = 7.864 Å, b = 5.575 Å, c = 13.647 Å, β = 98.45 °
Sm ×2 at 0.6400 0.8317 0.0636; neighbours 7 O at 2.26–2.59 Å
Sm ×2 at 0.7347 0.2706 0.4211; neighbours 9 O at 2.27–3.27 Å
Sm ×2 at 0.7847 0.7462 0.6289; neighbours 8 O at 2.33–2.59 Å
Sm ×2 at 0.8572 0.2653 0.8942; neighbours 8 O at 2.36–2.86 Å
Zr ×2 at 0.5748 0.7675 0.8192; neighbours 6 O at 2.00–2.17 Å
Zr ×2 at 0.5284 0.2624 0.6185; neighbours 6 O at 1.98–2.27 Å
Zr ×2 at 0.9126 0.2775 0.1745; neighbours 6 O at 1.96–2.22 Å
Zr ×2 at 0.9694 0.7633 0.3762; neighbours 6 O at 1.98–2.36 Å
O ×2 at 0.5797 0.0508 0.9136; neighbours 1 Zr at 2.04 Å, 3 Sm at 2.37–2.54 Å
O ×2 at 0.5044 0.9272 0.6760; neighbours 2 Zr at 2.05–2.14 Å, 2 Sm at 2.31–2.59 Å
O ×2 at 0.6722 0.1487 0.1842; neighbours 2 Zr at 2.04 Å, 2 Sm at 2.40–3.27 Å
O ×2 at 0.7231 0.8630 0.3883; neighbours 2 Zr at 2.04 Å, 1 Sm at 2.32 Å
O ×2 at 0.6428 0.5474 0.9342; neighbours 1 Zr at 2.00 Å, 3 Sm at 2.38–2.53 Å
O ×2 at 0.5635 0.5484 0.5209; neighbours 2 Zr at 2.12–2.27 Å, 3 Sm at 2.38–2.86 Å
O ×2 at 0.6347 0.4662 0.7297; neighbours 2 Zr at 1.98–2.17 Å, 2 Sm at 2.49–2.86 Å
O ×2 at 0.8705 0.6023 0.1206; neighbours 1 Zr at 1.96 Å, 2 Sm at 2.26–2.36 Å
O ×2 at 0.9222 0.4217 0.3254; neighbours 2 Zr at 2.04–2.20 Å, 2 Sm at 2.27–2.50 Å
O ×2 at 0.7717 0.1502 0.5858; neighbours 2 Zr at 2.12 Å, 2 Sm at 2.32 Å
O ×2 at 0.8238 0.8901 0.7991; neighbours 2 Zr at 2.13 Å, 2 Sm at 2.43–2.46 Å
O ×2 at 0.9158 0.0748 0.0507; neighbours 1 Zr at 2.04 Å, 3 Sm at 2.37–2.59 Å
O ×2 at 0.0511 0.0449 0.4779; neighbours 2 Zr at 2.13–2.36 Å, 3 Sm at 2.37–2.79 Å
O ×2 at 0.0214 0.9722 0.2671; neighbours 2 Zr at 1.98–2.22 Å, 2 Sm at 2.46–2.78 Å
Volume 148.0 Å³ per formula unit, formation energy -41.62 eV per formula unit

---

### Sm4ZrO8
Space group Immm (No. 71), 26 atoms in the conventional cell
Cell: a = 3.711 Å, b = 3.831 Å, c = 27.293 Å
Sm ×4 at 0.0000 0.5000 0.5910; neighbours 6 O at 2.22–2.47 Å
Sm ×4 at 0.5000 0.0000 0.7042; neighbours 6 O at 2.17–2.40 Å
Zr ×2 at 0.0000 0.5000 0.0000; neighbours 8 O at 2.22–2.30 Å
O ×4 at 0.0000 0.0000 0.6484; neighbours 4 Sm at 2.40–2.47 Å
O ×4 at 0.5000 0.5000 0.7413; neighbours 4 Sm at 2.17–2.38 Å
O ×4 at 0.5000 0.5000 0.9552; neighbours 2 Zr at 2.22 Å, 2 Sm at 2.29 Å
O ×4 at 0.0000 0.0000 0.9537; neighbours 2 Sm at 2.22 Å, 2 Zr at 2.30 Å
Volume 194.0 Å³ per formula unit, formation energy -46.90 eV per formula unit

---

### Sm2Zr2O7
Space group Pmma (No. 51), 22 atoms in the conventional cell
Cell: a = 7.457 Å, b = 3.608 Å, c = 10.707 Å
Sm ×2 at 0.2500 0.0000 0.2244; neighbours 6 O at 2.22–2.33 Å
Sm ×2 at 0.5000 0.5000 0.5000; neighbours 6 O at 2.31 Å
Zr ×2 at 0.2500 0.0000 0.7588; neighbours 8 O at 2.14–2.51 Å
Zr ×2 at 0.5000 0.5000 0.0000; neighbours 8 O at 2.17–2.35 Å
O ×2 at 0.2500 0.5000 0.8667; neighbours 4 Zr at 2.14–2.35 Å
O ×4 at 0.5212 0.0000 0.1158; neighbours 3 Zr at 2.17–2.20 Å, 1 Sm at 2.33 Å
O ×2 at 0.2500 0.5000 0.1034; neighbours 2 Zr at 2.17 Å, 2 Sm at 2.22 Å
O ×2 at 0.7500 0.5000 0.3732; neighbours 2 Zr at 2.29 Å, 2 Sm at 2.31 Å
O ×4 at 0.4664 0.0000 0.3668; neighbours 3 Sm at 2.22–2.31 Å, 1 Zr at 2.51 Å
Volume 144.1 Å³ per formula unit, formation energy -39.89 eV per formula unit

---

### Sm2Zr2O7
Space group P2_1/c (No. 14), 44 atoms in the conventional cell
Cell: a = 7.233 Å, b = 6.766 Å, c = 12.788 Å, β = 105.28 °
Sm ×4 at 0.4707 0.4069 0.1415; neighbours 7 O at 2.31–2.56 Å
Sm ×4 at 0.3167 0.1384 0.8879; neighbours 7 O at 2.29–3.17 Å
Zr ×4 at 0.8081 0.4123 0.3884; neighbours 6 O at 2.00–2.29 Å
Zr ×4 at 0.0585 0.6087 0.8944; neighbours 6 O at 1.98–2.19 Å
O ×4 at 0.9541 0.1592 0.4388; neighbours 3 Zr at 2.03–2.19 Å, 1 Sm at 3.17 Å
O ×4 at 0.4340 0.7387 0.1726; neighbours 1 Zr at 2.08 Å, 3 Sm at 2.30–2.56 Å
O ×4 at 0.5895 0.5849 0.4220; neighbours 1 Zr at 2.10 Å, 3 Sm at 2.33–2.43 Å
O ×4 at 0.1839 0.5955 0.7671; neighbours 2 Zr at 2.00–2.06 Å, 1 Sm at 2.46 Å
O ×4 at 0.2020 0.1480 0.7030; neighbours 1 Zr at 1.98 Å, 2 Sm at 2.29–2.31 Å
O ×4 at 0.3187 0.4522 0.9573; neighbours 1 Zr at 2.12 Å, 3 Sm at 2.30–2.42 Å
O ×4 at 0.0909 0.9199 0.9259; neighbours 3 Zr at 2.14–2.29 Å, 1 Sm at 2.35 Å
Volume 150.9 Å³ per formula unit, formation energy -40.90 eV per formula unit

---

### Sm2Zr8O19
Space group Pmm2 (No. 25), 29 atoms in the conventional cell
Cell: a = 3.591 Å, b = 3.632 Å, c = 26.231 Å
Sm ×1 at 0.0000 0.0000 0.7880; neighbours 6 O at 2.21–2.44 Å
Sm ×1 at 0.5000 0.5000 0.9095; neighbours 6 O at 2.13–2.38 Å
Zr ×1 at 0.0000 0.0000 0.0084; neighbours 8 O at 2.09–2.36 Å
Zr ×1 at 0.5000 0.5000 0.1063; neighbours 8 O at 2.09–2.35 Å
Zr ×1 at 0.0000 0.0000 0.2039; neighbours 8 O at 2.09–2.36 Å
Zr ×1 at 0.5000 0.5000 0.3020; neighbours 8 O at 2.09–2.36 Å
Zr ×1 at 0.0000 0.0000 0.3995; neighbours 8 O at 2.10–2.34 Å
Zr ×1 at 0.5000 0.5000 0.4971; neighbours 8 O at 2.10–2.33 Å
Zr ×1 at 0.0000 0.0000 0.5940; neighbours 8 O at 2.13–2.29 Å
Zr ×1 at 0.5000 0.5000 0.6906; neighbours 8 O at 2.14–2.26 Å
O ×1 at 0.5000 0.0000 0.2448; neighbours 4 Zr at 2.09–2.36 Å
O ×1 at 0.0000 0.5000 0.3591; neighbours 4 Zr at 2.10–2.34 Å
O ×1 at 0.5000 0.0000 0.4413; neighbours 4 Zr at 2.10–2.33 Å
O ×1 at 0.0000 0.5000 0.5516; neighbours 4 Zr at 2.13–2.29 Å
O ×1 at 0.5000 0.0000 0.6391; neighbours 4 Zr at 2.15–2.26 Å
O ×1 at 0.0000 0.5000 0.7397; neighbours 2 Zr at 2.21 Å, 2 Sm at 2.21 Å
O ×1 at 0.0000 0.5000 0.8500; neighbours 4 Sm at 2.38–2.44 Å
O ×1 at 0.0000 0.5000 0.9680; neighbours 2 Zr at 2.10 Å, 2 Sm at 2.36 Å
O ×1 at 0.5000 0.0000 0.0492; neighbours 4 Zr at 2.09–2.35 Å
O ×1 at 0.5000 0.0000 0.9520; neighbours 2 Sm at 2.13 Å, 2 Zr at 2.33 Å
O ×1 at 0.0000 0.5000 0.0658; neighbours 4 Zr at 2.09–2.36 Å
O ×1 at 0.0000 0.5000 0.1640; neighbours 4 Zr at 2.10–2.35 Å
O ×1 at 0.5000 0.0000 0.1467; neighbours 4 Zr at 2.10–2.34 Å
O ×1 at 0.0000 0.5000 0.2615; neighbours 4 Zr at 2.09–2.36 Å
O ×1 at 0.5000 0.0000 0.3428; neighbours 4 Zr at 2.11–2.33 Å
O ×1 at 0.0000 0.5000 0.4556; neighbours 4 Zr at 2.10–2.34 Å
O ×1 at 0.5000 0.0000 0.5398; neighbours 4 Zr at 2.13–2.29 Å
O ×1 at 0.0000 0.5000 0.6459; neighbours 4 Zr at 2.14–2.27 Å
O ×1 at 0.5000 0.0000 0.7379; neighbours 2 Zr at 2.20 Å, 2 Sm at 2.22 Å
Volume 342.2 Å³ per formula unit, formation energy -107.89 eV per formula unit

---

### Sm2Zr2O7
Space group Fd-3m (No. 227), 88 atoms in the conventional cell, origin choice 2
Cell: a = 10.567 Å
Sm ×16 at 0.2500 0.7500 0.0000; neighbours 8 O at 2.29–2.54 Å
Zr ×16 at 0.7500 0.7500 0.0000; neighbours 6 O at 2.08 Å
O ×8 at 0.1250 0.6250 0.1250; neighbours 4 Sm at 2.29 Å
O ×48 at 0.6250 0.4130 0.1250; neighbours 2 Zr at 2.08 Å, 2 Sm at 2.54 Å
Volume 147.5 Å³ per formula unit, formation energy -42.08 eV per formula unit
Same arrangement of atoms: Hg2Os2O7, Tb2Mn2O7, Tm2Sn2O7, Y2V2O7